## Relaxed crystal structures (calculated, ±3 kJ/mol per atom)

### MgCoV3O8
Space group Cm (No. 8), 26 atoms in the conventional cell
Cell: a = 11.879 Å, b = 3.865 Å, c = 6.689 Å, β = 106.15 °
Mg ×2 at 0.1652 0.0000 0.0116
V ×2 at 0.0993 0.5000 0.6933
V ×2 at 0.3988 0.0000 0.2822
V ×2 at 0.2149 0.5000 0.3442
Co ×2 at 0.3062 0.0000 0.7088
O ×2 at 0.3695 0.5000 0.3157
O ×2 at 0.2606 0.5000 0.6388
O ×2 at 0.1434 0.5000 0.9973
O ×2 at 0.0667 0.5000 0.3544
O ×2 at 0.4502 0.0000 0.6179
O ×2 at 0.3561 0.0000 0.0227
O ×2 at 0.2369 0.0000 0.3205
O ×2 at 0.1304 0.0000 0.7125
Volume 147.5 Å³ per formula unit, formation energy -2898 kJ/mol

---

### MgCo2V4O12
Space group C2 (No. 5), 38 atoms in the conventional cell
Cell: a = 9.685 Å, b = 9.059 Å, c = 5.185 Å, β = 100.41 °
Mg ×2 at 0.5000 0.2126 0.5000
V ×4 at 0.6935 0.0657 0.0601
V ×4 at 0.6982 0.8766 0.5451
Co ×2 at 0.5000 0.5596 0.5000
Co ×2 at 0.5000 0.7433 0.0000
O ×4 at 0.8714 0.0876 0.1301
O ×4 at 0.6234 0.2035 0.8803
O ×4 at 0.8764 0.8864 0.5818
O ×4 at 0.6405 0.9041 0.8753
O ×4 at 0.6304 0.0538 0.3662
O ×4 at 0.6119 0.7341 0.3678
Volume 223.7 Å³ per formula unit, formation energy -4064 kJ/mol

---

### MgCoV3O8
Space group P1 (No. 1), 13 atoms in the conventional cell
Cell: a = 5.216 Å, b = 5.392 Å, c = 6.835 Å, α = 93.62 °, β = 91.66 °, γ = 93.11 °
Mg ×1 at 0.9937 0.5689 0.8719
V ×1 at 0.0434 0.0762 0.1359
V ×1 at 0.4764 0.4089 0.6181
V ×1 at 0.9674 0.5832 0.3655
Co ×1 at 0.5209 0.9299 0.8803
O ×1 at 0.3640 0.0636 0.1072
O ×1 at 0.4199 0.1100 0.6576
O ×1 at 0.9405 0.4031 0.1167
O ×1 at 0.8161 0.4845 0.6087
O ×1 at 0.3092 0.4838 0.4166
O ×1 at 0.3641 0.5858 0.8172
O ×1 at 0.9407 0.9105 0.3418
O ×1 at 0.8816 0.9035 0.9291
Volume 191.5 Å³ per formula unit, formation energy -2758 kJ/mol

---

### Mg2CoWO6
Space group P2_1/c (No. 14), 20 atoms in the conventional cell
Cell: a = 5.090 Å, b = 5.272 Å, c = 9.121 Å, β = 123.75 °
Mg ×4 at 0.7280 0.9484 0.2335
Co ×2 at 0.5000 0.5000 0.0000
W ×2 at 0.0000 0.0000 0.0000
O ×4 at 0.2514 0.6992 0.0875
O ×4 at 0.6329 0.8245 0.9485
O ×4 at 0.8967 0.5813 0.2665
Volume 101.7 Å³ per formula unit, formation energy -2289 kJ/mol